Relaxed crystal structures (calculated, from a machine-learned potential, ±0.07 eV/atom)

### ThGa2
Space group P6/mmm (No. 191), 3 atoms in the conventional cell
Cell: a = 4.231 Å, c = 4.208 Å
Th ×1 at 0.0000 0.0000 0.0000; neighbours 12 Ga at 3.22 Å, 8 Th at 4.21–4.23 Å
Ga ×2 at 0.3333 0.6667 0.5000; neighbours 3 Ga at 2.44 Å, 6 Th at 3.22 Å
Volume 65.2 Å³ per formula unit, formation energy -0.781 eV/atom
Same arrangement of atoms: HoGa2, MnB2, EuGa2, YSi2

### CsNaH31B10N7
Space group P-1 (No. 2), 200 atoms in the conventional cell
Cell: a = 8.376 Å, b = 13.167 Å, c = 16.942 Å, α = 88.10 °, β = 89.86 °, γ = 82.15 °
Cs: neighbours 9 to 10 H at 2.93–3.44 Å, 11 B at 3.46–3.91 Å, 2 to 3 N at 3.53–3.96 Å
Na: neighbours 6 N at 2.46–2.59 Å
B: neighbours 1 H at 1.19 Å, 4 to 5 B at 1.69–1.84 Å, 0 to 2 Cs at 3.46–3.91 Å
H: neighbours 0 to 1 N at 1.01 Å, 0 to 1 B at 1.19 Å, 0 to 2 Cs at 2.93–3.44 Å
N: neighbours 3 H at 1.01 Å, 0 to 1 Na at 2.46–2.59 Å, 0 to 1 Cs at 3.53–3.96 Å
Volume 462.5 Å³ per formula unit, formation energy -0.314 eV/atom

### SrCu2O2
Space group I4_1/amd (No. 141), 20 atoms in the conventional cell, origin choice 2
Cell: a = 5.429 Å, c = 9.841 Å
Sr ×4 at 0.5000 0.2500 0.1250; neighbours 6 O at 2.44–2.71 Å
Cu ×8 at 0.2500 0.7500 0.2500; neighbours 2 O at 1.84 Å
O ×8 at 0.0000 0.2500 0.1266; neighbours 2 Cu at 1.84 Å, 3 Sr at 2.44–2.71 Å
Volume 72.5 Å³ per formula unit, formation energy -1.631 eV/atom
Same arrangement of atoms: Ag2BaO2, BaCu2O2

### RbNa2AsF6
Space group Fm-3m (No. 225), 40 atoms in the conventional cell
Cell: a = 9.176 Å
Rb ×4 at 0.5000 0.5000 0.0000; neighbours 6 F at 2.56 Å
Na ×8 at 0.7500 0.2500 0.7500
As ×4 at 0.0000 0.5000 0.0000; neighbours 6 F at 2.03 Å
F ×24 at 0.7207 0.0000 0.0000; neighbours 1 As at 2.03 Å, 1 Rb at 2.56 Å
Volume 193.1 Å³ per formula unit, formation energy -2.337 eV/atom
Same arrangement of atoms: KNa2AsF6

### Cu2Hg2SF6
Space group Cc (No. 9), 44 atoms in the conventional cell
Cell: a = 10.655 Å, b = 10.943 Å, c = 7.530 Å, β = 134.93 °
Cu ×4 at 0.6237 0.4998 0.7480; neighbours 6 F at 1.88–2.27 Å
Cu ×4 at 0.8787 0.7496 0.7539; neighbours 6 F at 1.88–2.26 Å
Hg ×4 at 0.1279 0.5213 0.7758; neighbours 2 S at 2.35 Å, 3 F at 2.48–2.61 Å
Hg ×4 at 0.3557 0.7653 0.7086; neighbours 2 S at 2.34 Å, 3 F at 2.51–2.56 Å
S ×4 at 0.1210 0.6255 0.4964; neighbours 4 Hg at 2.34 Å
F ×4 at 0.4323 0.6058 0.1049; neighbours 2 Cu at 1.88–2.23 Å, 1 Hg at 2.48 Å
F ×4 at 0.8334 0.6432 0.5174; neighbours 2 Cu at 1.88–2.27 Å, 1 Hg at 2.61 Å
F ×4 at 0.8163 0.3951 0.3969; neighbours 2 Cu at 1.88–2.26 Å, 1 Hg at 2.51 Å
F ×4 at 0.1292 0.6878 0.0015; neighbours 2 Cu at 2.00 Å, 1 Hg at 2.49 Å
F ×4 at 0.4235 0.6472 0.4936; neighbours 2 Cu at 1.88–2.25 Å, 1 Hg at 2.54 Å
F ×4 at 0.6271 0.4374 0.5022; neighbours 2 Cu at 2.00 Å, 1 Hg at 2.56 Å
Volume 155.4 Å³ per formula unit, formation energy -1.533 eV/atom

### Sr2AlNbO6
Space group Fm-3m (No. 225), 40 atoms in the conventional cell
Cell: a = 7.750 Å
Sr ×8 at 0.2500 0.2500 0.2500; neighbours 12 O at 2.74 Å
Nb ×4 at 0.5000 0.0000 0.5000; neighbours 6 O at 1.97 Å
Al ×4 at 0.0000 0.0000 0.5000; neighbours 6 O at 1.90 Å
O ×24 at 0.7543 0.0000 0.5000; neighbours 1 Al at 1.90 Å, 1 Nb at 1.97 Å, 4 Sr at 2.74 Å
Volume 116.4 Å³ per formula unit, formation energy -3.369 eV/atom
Same arrangement of atoms: K2LiInCl6, Cs2KTlF6, Sr2GaVO6, K2CuInCl6

### Mo3WTe4Se2S2
Space group P3m1 (No. 156), 12 atoms in the conventional cell
Cell: a = 3.358 Å, c = 35.979 Å
Te ×1 at 0.6667 0.3333 0.3324; neighbours 3 W at 2.69 Å
Te ×1 at 0.6667 0.3333 0.7074; neighbours 3 Mo at 2.69 Å
Te ×1 at 0.6667 0.3333 0.2285; neighbours 3 W at 2.69 Å
Te ×1 at 0.6667 0.3333 0.6040; neighbours 3 Mo at 2.69 Å
Mo ×1 at 0.6667 0.3333 0.0989; neighbours 6 S at 2.45 Å
Mo ×1 at 0.6667 0.3333 0.4679; neighbours 6 Se at 2.54 Å
Mo ×1 at 0.0000 0.0000 0.6558; neighbours 6 Te at 2.69 Å, 6 Mo at 3.36 Å
W ×1 at 0.0000 0.0000 0.2804; neighbours 6 Te at 2.69 Å, 6 W at 3.36 Å
Se ×1 at 0.0000 0.0000 0.4223; neighbours 3 Mo at 2.54 Å
Se ×1 at 0.0000 0.0000 0.5134; neighbours 3 Mo at 2.54 Å
S ×1 at 0.0000 0.0000 0.0572; neighbours 3 Mo at 2.45 Å
S ×1 at 0.0000 0.0000 0.1406; neighbours 3 Mo at 2.45 Å
Volume 351.3 Å³ per formula unit, formation energy -0.469 eV/atom

### BPb3
Space group P-3m1 (No. 164), 8 atoms in the conventional cell
Cell: a = 8.233 Å, c = 3.564 Å
B ×2 at 0.3333 0.6667 0.7535; neighbours 6 Pb at 2.58 Å
Pb ×6 at 0.2022 0.4043 0.2541; neighbours 2 B at 2.58 Å, 8 Pb at 3.24–3.56 Å
Volume 104.6 Å³ per formula unit, formation energy 0.701 eV/atom